# Solid-state reactions, energies at 0 K (computed)

2 YCl3 + Nd2Te3 ⟶ Y2Te3 + 2 NdCl3   -0.21 ± 0.4 eV
3 BaS + Lu2Se3 ⟶ 3 BaSe + Lu2S3   -0.74 ± 0.3 eV
AlCl3 + YF3 ⟶ AlF3 + YCl3   -0.91 ± 0.06 eV
Sc2Se3 + Nd2S3 ⟶ Sc2S3 + Nd2Se3   -0.14 ± 0.3 eV
2 Ag3N + Nd2Se3 ⟶ 3 Ag2Se + 2 NdN   -3.18 ± 0.4 eV
Ag2O + SrF2 ⟶ 2 AgF + SrO   2.75 ± 0.1 eV
Cd3N2 + 2 GdCl3 ⟶ 3 CdCl2 + 2 GdN   -0.57 ± 0.4 eV
2 Na2S + HfSe2 ⟶ 2 Na2Se + HfS2   -0.64 ± 0.3 eV
3 KI + NdN ⟶ K3N + NdI3   9.15 ± 0.3 eV
2 ScBr3 + Nd2O3 ⟶ Sc2O3 + 2 NdBr3   -3.91 ± 0.2 eV

# X2LiYCl6 (Fm-3m), X = K, Rb and Cs (±0.03 eV/atom)

compound   a (Å)   X–Cl distance (Å)  energy of formation (eV/atom)
K2LiYCl6   10.169  3.60               −2.404
Rb2LiYCl6  10.228  3.62               −2.451
Cs2LiYCl6  10.353  3.66               −2.504

# Solid-state reactions, energies at 0 K

2 YCl3 + Nd2Se3 = Y2Se3 + 2 NdCl3   -35 ± 40 kJ/mol
2 LiF + K2S = Li2S + 2 KF   19 ± 15 kJ/mol
3 Ag2Se + 2 AlF3 = 6 AgF + Al2Se3   1421 ± 50 kJ/mol